J2CoGe2 (C2/m), J = Ho, Er, Tm and Lu (calculated, machine-learned potential, ±0.05 eV per atom)

compound,a (Å),b (Å),c (Å),β (°),volume per formula unit (Å³),J–Ge distance (Å),energy of formation (eV per formula unit)
Ho2CoGe2,10.329,4.166,10.055,117.6,95.8,2.90,-4.26
Er2CoGe2,10.279,4.152,10.017,117.6,94.7,2.89,-4.28
Tm2CoGe2,10.241,4.144,9.973,117.6,93.8,2.87,-4.23
Lu2CoGe2,10.154,4.123,9.884,117.4,91.8,2.85,-4.17

---

ECo6Ge6 (P6/mmm), E = Tb, Dy, Ho, Er, Tm and Lu (±1.2 kcal/mol per atom)

| compound | a (Å) | c (Å) | volume per formula unit (Å³) | E–Ge distance (Å) | formation energy from the elements (kcal/mol) |
| --- | --- | --- | --- | --- | --- |
| TbCo6Ge6 | 5.088 | 7.807 | 175.0 | 2.70 | -109 |
| DyCo6Ge6 | 5.081 | 7.801 | 174.4 | 2.69 | -111 |
| HoCo6Ge6 | 5.077 | 7.796 | 174.0 | 2.69 | -112 |
| ErCo6Ge6 | 5.073 | 7.787 | 173.6 | 2.68 | -112 |
| TmCo6Ge6 | 5.069 | 7.782 | 173.1 | 2.68 | -112 |
| LuCo6Ge6 | 5.063 | 7.780 | 172.7 | 2.68 | -112 |

---

L3Co4Ge13 (Pm-3n), L = Sm, Tb, Dy, Ho, Tm and Lu (±0.05 eV/atom)

- Sm3Co4Ge13: a 8.753 Å, volume per formula unit 335.3 Å³, L–Ge distance 3.08 Å, formation energy -0.436 eV/atom
- Tb3Co4Ge13: a 8.708 Å, volume per formula unit 330.2 Å³, L–Ge distance 3.06 Å, formation energy -0.436 eV/atom
- Dy3Co4Ge13: a 8.695 Å, volume per formula unit 328.7 Å³, L–Ge distance 3.06 Å, formation energy -0.437 eV/atom
- Ho3Co4Ge13: a 8.682 Å, volume per formula unit 327.2 Å³, L–Ge distance 3.06 Å, formation energy -0.437 eV/atom
- Tm3Co4Ge13: a 8.659 Å, volume per formula unit 324.6 Å³, L–Ge distance 3.04 Å, formation energy -0.421 eV/atom
- Lu3Co4Ge13: a 8.640 Å, volume per formula unit 322.5 Å³, L–Ge distance 3.04 Å, formation energy -0.397 eV/atom

---

MgCoGe2O6 polymorphs (±7 meV/atom)

a) P2_1/c, 112.2 Å³ per formula unit, relative energy 10 meV/atom; a = 9.694 Å, b = 8.924 Å, c = 5.348 Å, β = 104.0 °
   Mg: 6 O at 2.00–2.25 Å
   Co: 6 O at 2.03–2.16 Å
   Ge: 4 O at 1.70–1.80 Å
   O: 1 to 2 Ge at 1.70–1.80 Å, 1 Mg at 2.00–2.25 Å, 0 to 2 Co at 2.03–2.16 Å

b) C2/c, 108.3 Å³ per formula unit, relative energy 0 meV/atom; a = 9.595 Å, b = 8.918 Å, c = 5.148 Å, β = 100.4 °
   Mg: 6 O at 2.01–2.20 Å
   Co: 6 O at 2.05–2.14 Å
   Ge: 4 O at 1.70–1.80 Å
   O: 1 to 2 Ge at 1.70–1.80 Å, 1 Mg at 2.01–2.20 Å, 0 to 2 Co at 2.05–2.14 Å